## Crystal structure (calculated, ±1.2 kcal/mol per atom)

### Er2OsPd
Space group Fm-3m (No. 225), 16 atoms in the conventional cell
Cell: a = 6.770 Å
Er ×8; neighbours 4 Pd at 2.93 Å, 4 Os at 2.93 Å, 6 Er at 3.39 Å
Os ×4; neighbours 8 Er at 2.93 Å, 6 Pd at 3.39 Å
Pd ×4; neighbours 8 Er at 2.93 Å, 6 Os at 3.39 Å
Volume 77.6 Å³ per formula unit, formation energy -53 kcal/mol

---

## Polymorphs of OsO2F3 (±0.9 kcal/mol)

A) Pc, 78.9 Å³ per formula unit, relative energy 0.0 kcal/mol
   Os: 1 to 3 O at 1.65–1.69 Å, 3 to 5 F at 1.86–2.16 Å
   O: 1 Os at 1.65–1.69 Å
   F: 1 to 2 Os at 1.86–2.16 Å
B) P2_1/c, 79.9 Å³ per formula unit, relative energy 0.1 kcal/mol
   Os: 1 to 3 O at 1.65–1.69 Å, 3 to 5 F at 1.85–2.16 Å
   O: 1 Os at 1.65–1.69 Å
   F: 1 to 2 Os at 1.85–2.16 Å

---

## Polymorphs of OsO2F4 (±1.1 kcal/mol)

1) P6_1, 92.4 Å³ per formula unit, relative energy 0.0 kcal/mol
   Os: 2 O at 1.69 Å, 4 F at 1.84–1.90 Å
   O: 1 Os at 1.69 Å
   O: 1 Os at 1.69 Å
   F: 1 Os at 1.84 Å
   F: 1 Os at 1.84 Å
   F: 1 Os at 1.90 Å
   F: 1 Os at 1.90 Å
2) P6_1, 132.7 Å³ per formula unit, relative energy 6.2 kcal/mol
   Os: 2 O at 1.69 Å, 4 F at 1.84–1.90 Å
   O: 1 Os at 1.69 Å
   O: 1 Os at 1.69 Å
   F: 1 Os at 1.85 Å
   F: 1 Os at 1.84 Å
   F: 1 Os at 1.90 Å
   F: 1 Os at 1.88 Å

---

## Polymorphs of OsOF5 (±7 meV/atom)

1) Pnma, 93.6 Å³ per formula unit, relative energy 2 meV/atom; a = 9.159 Å, b = 8.413 Å, c = 4.858 Å
   Os (0.883, 0.750, 0.438): 1 O at 1.67 Å, 5 F at 1.84–1.87 Å
   O (0.994, 0.750, 0.710): 1 Os at 1.67 Å
   F (0.766, 0.750, 0.123): 1 Os at 1.87 Å
   F (0.987, 0.905, 0.252): 1 Os at 1.85 Å
   F (0.758, 0.903, 0.569): 1 Os at 1.84 Å
2) Pna2_1, 93.2 Å³ per formula unit, relative energy 0 meV/atom; a = 9.128 Å, b = 4.873 Å, c = 8.384 Å
   Os (0.871, 0.422, 0.166): 1 O at 1.67 Å, 5 F at 1.84–1.86 Å
   O (0.768, 0.562, 0.024): 1 Os at 1.67 Å
   F (1.000, 0.287, 0.679): 1 Os at 1.84 Å
   F (0.238, 0.433, 0.832): 1 Os at 1.85 Å
   F (0.498, 0.254, 0.029): 1 Os at 1.84 Å
   F (0.515, 0.769, 0.828): 1 Os at 1.86 Å
   F (0.736, 0.601, 0.680): 1 Os at 1.85 Å

---

## L2FeOs, L = Ti, Zr and Hf, space group Fm-3m (No. 225) (±5 kJ/mol per atom)

compound,a (Å),L–Fe distance (Å),energy of formation (kJ/mol)
Ti2FeOs,6.059,2.62,-195
Zr2FeOs,6.447,2.79,-146
Hf2FeOs,6.389,2.77,-196

---

## Polymorphs of VOs2Ga (±3 kJ/mol)

1) P4/mmm, 54.5 Å³ per formula unit, energy above the lowest 27.0 kJ/mol; a = 4.241 Å, c = 3.033 Å
   V (0.000, 0.000, 0.000): 8 Os at 2.61 Å, 4 Ga at 3.00 Å, 2 V at 3.03 Å
   Ga (0.500, 0.500, 0.000): 8 Os at 2.61 Å, 4 V at 3.00 Å, 2 Ga at 3.03 Å
   Os (0.000, 0.500, 0.500): 4 Ga at 2.61 Å, 4 V at 2.61 Å, 6 Os at 3.00–3.03 Å

2) Fm-3m, 54.4 Å³ per formula unit, energy above the lowest 0.0 kJ/mol; a = 6.015 Å
   V (0.000, 0.500, 0.500): 8 Os at 2.60 Å, 6 Ga at 3.01 Å
   Ga (0.500, 0.000, 0.000): 8 Os at 2.60 Å, 6 V at 3.01 Å
   Os (0.250, 0.250, 0.750): 4 V at 2.60 Å, 4 Ga at 2.60 Å, 6 Os at 3.01 Å

---

## Polymorphs of Os2Ge3 (±7 meV/atom)

A) Pbcn, 76.1 Å³ per formula unit, energy above the lowest 0 meV/atom; a = 11.469 Å, b = 9.238 Å, c = 5.748 Å
   Ge (0.868, 0.105, 0.600): 5 Os at 2.41–3.18 Å, 1 Ge at 2.83 Å
   Ge (0.678, 0.066, 0.909): 5 Os at 2.43–2.84 Å, 2 Ge at 2.79–2.83 Å
   Ge (0.927, 0.713, 0.543): 5 Os at 2.44–2.77 Å, 1 Ge at 2.79 Å
   Os (0.000, 0.926, 0.750): 6 Ge at 2.41–2.54 Å, 4 Os at 3.10–3.19 Å
   Os (0.000, 0.459, 0.750): 8 Ge at 2.45–2.84 Å, 4 Os at 2.97–3.12 Å
   Os (0.754, 0.313, 0.759): 8 Ge at 2.43–3.18 Å, 4 Os at 3.10–3.12 Å

B) P-4c2, 76.5 Å³ per formula unit, energy above the lowest 9 meV/atom; a = 5.751 Å, c = 9.257 Å
   Ge (0.217, 0.351, 0.585): 5 Os at 2.39–3.09 Å
   Ge (0.171, 0.171, 0.250): 5 Os at 2.43–2.70 Å, 1 Ge at 2.78 Å
   Os (0.000, 0.500, 0.876): 8 Ge at 2.43–3.09 Å, 4 Os at 3.10 Å
   Os (0.500, 0.500, 0.750): 6 Ge at 2.39–2.68 Å, 4 Os at 3.10 Å
   Os (0.000, 0.000, 0.500): 8 Ge at 2.50–2.70 Å, 4 Os at 3.10 Å

---

## T3Os4Ge13, T = Ce, Nd, Sm, Eu, Tb, Dy and Tm, space group Pm-3n (No. 223) (±0.05 eV per atom)

| compound | a (Å) | volume per formula unit (Å³) | shortest distance from T (Å) | formation energy from the elements (eV per formula unit) |
| --- | --- | --- | --- | --- |
| Ce3Os4Ge13 | 9.063 | 372.2 | 3.20 | −7.81 |
| Nd3Os4Ge13 | 9.047 | 370.3 | 3.20 | −7.36 |
| Sm3Os4Ge13 | 9.017 | 366.5 | 3.19 | −7.35 |
| Eu3Os4Ge13 | 9.071 | 373.2 | 3.21 | −4.55 |
| Tb3Os4Ge13 | 8.977 | 361.8 | 3.17 | −7.32 |
| Dy3Os4Ge13 | 8.966 | 360.4 | 3.16 | −7.36 |
| Tm3Os4Ge13 | 8.938 | 357.0 | 3.15 | −7.02 |

---

## Crystal structure

TiOs2Ge
Space group I-4m2 (No. 119), 8 atoms in the conventional cell
Cell: a = 3.709 Å, c = 8.290 Å
Ti ×2; neighbours 8 Os at 2.62–2.78 Å, 4 Ge at 2.78 Å, 4 Ti at 3.71 Å
Ge ×2; neighbours 8 Os at 2.62–2.78 Å, 4 Ti at 2.78 Å
Os ×2; neighbours 4 Ge at 2.62 Å, 4 Os at 2.78 Å, 4 Ti at 2.78 Å
Os ×2; neighbours 4 Ti at 2.62 Å, 4 Ge at 2.78 Å, 4 Os at 2.78 Å
Volume 57.0 Å³ per formula unit, formation energy -0.53 eV per formula unit

---

## M3Os4Ge13, M = Pr, Gd, Ho, Er and Lu, space group Pm-3n (No. 223)

| compound | a (Å) | volume per formula unit (Å³) | shortest distance from M (Å) | formation energy from the elements (eV per formula unit) |
| --- | --- | --- | --- | --- |
| Pr3Os4Ge13 | 9.064 | 372.3 | 3.20 | -7.36 |
| Gd3Os4Ge13 | 8.996 | 364.1 | 3.18 | -7.28 |
| Ho3Os4Ge13 | 8.955 | 359.1 | 3.15 | -7.32 |
| Er3Os4Ge13 | 8.945 | 357.9 | 3.15 | -7.21 |
| Lu3Os4Ge13 | 8.922 | 355.1 | 3.14 | -6.62 |